Crystal structures (computed, machine-learned potential, ±0.03 eV per atom)

### MgV2N6S4Cl4
Space group P1 (No. 1), 17 atoms in the conventional cell
Cell: a = 5.751 Å, b = 7.046 Å, c = 8.039 Å, α = 97.08 °, β = 96.56 °, γ = 108.34 °
Mg ×1 at 0.6414 0.4687 0.4665; neighbours 1 N at 2.11 Å, 2 Cl at 2.30–2.33 Å
V ×1 at 0.2591 0.0382 0.1267; neighbours 3 N at 1.75–2.17 Å, 3 Cl at 2.42–2.45 Å
V ×1 at 0.7237 0.9715 0.8717; neighbours 3 N at 1.74–2.18 Å, 3 Cl at 2.41–2.45 Å
S ×1 at 0.2349 0.2793 0.8059; neighbours 2 N at 1.53–1.56 Å
S ×1 at 0.1826 0.8161 0.4467; neighbours 2 N at 1.59–1.69 Å
S ×1 at 0.7429 0.7343 0.1905; neighbours 2 N at 1.52–1.59 Å
S ×1 at 0.8110 0.1756 0.5452; neighbours 2 N at 1.61–1.67 Å
N ×1 at 0.8838 0.6915 0.3561; neighbours 2 S at 1.59–1.69 Å, 1 Mg at 2.11 Å
N ×1 at 0.6676 0.0595 0.6838; neighbours 1 S at 1.61 Å, 1 V at 1.74 Å
N ×1 at 0.3135 0.9432 0.3132; neighbours 1 S at 1.59 Å, 1 V at 1.75 Å
N ×1 at 0.8964 0.8921 0.0971; neighbours 1 S at 1.52 Å, 2 V at 1.99–2.18 Å
N ×1 at 0.0987 0.3138 0.6393; neighbours 2 S at 1.56–1.67 Å
N ×1 at 0.0894 0.1232 0.9050; neighbours 1 S at 1.53 Å, 2 V at 2.01–2.17 Å
Cl ×1 at 0.7429 0.6449 0.7402; neighbours 1 Mg at 2.30 Å, 1 V at 2.45 Å
Cl ×1 at 0.6663 0.2353 0.0732; neighbours 2 V at 2.43 Å
Cl ×1 at 0.2632 0.3601 0.2840; neighbours 1 Mg at 2.33 Å, 1 V at 2.45 Å
Cl ×1 at 0.3245 0.7776 0.9300; neighbours 2 V at 2.41–2.42 Å
Volume 302.8 Å³ per formula unit, formation energy -6.65 eV per formula unit

### Na3Mg2Cl7
Space group I4/mmm (No. 139), 24 atoms in the conventional cell
Cell: a = 4.888 Å, c = 23.611 Å
Na ×2 at 0.0000 0.0000 0.0000; neighbours 12 Cl at 3.42–3.46 Å
Na ×4 at 0.5000 0.5000 0.6812; neighbours 5 Cl at 2.64–3.09 Å
Mg ×4 at 0.5000 0.5000 0.8943; neighbours 6 Cl at 2.39–2.50 Å
Cl ×8 at 0.0000 0.5000 0.8989; neighbours 2 Mg at 2.45 Å, 4 Na at 3.09–3.42 Å
Cl ×4 at 0.0000 0.0000 0.7068; neighbours 1 Mg at 2.39 Å, 1 Na at 2.64 Å
Cl ×2 at 0.0000 0.0000 0.5000; neighbours 2 Mg at 2.50 Å, 4 Na at 3.46 Å
Volume 282.1 Å³ per formula unit, formation energy -24.84 eV per formula unit

### Na2Mg3Cl8
Space group R-3m (No. 166), 39 atoms in the conventional cell
Cell: a = 7.294 Å, c = 19.344 Å
Na ×6 at 0.3333 0.6667 0.3247; neighbours 6 Cl at 2.76–2.83 Å
Mg ×9 at 0.8333 0.6667 0.1667; neighbours 6 Cl at 2.49–2.51 Å
Cl ×6 at 0.6667 0.3333 0.2376; neighbours 3 Mg at 2.51 Å
Cl ×18 at 0.1585 0.8415 0.2388; neighbours 2 Mg at 2.49 Å, 2 Na at 2.76–2.83 Å
Volume 297.1 Å³ per formula unit, formation energy -28.60 eV per formula unit

### Na10Mg7Cl24
Space group Cm (No. 8), 164 atoms in the conventional cell
Cell: a = 13.834 Å, b = 7.527 Å, c = 37.915 Å, β = 90.56 °
Na: neighbours 4 to 6 Cl at 2.58–2.91 Å
Mg: neighbours 6 Cl at 2.43–2.61 Å
Cl: neighbours 1 to 3 Mg at 2.43–2.61 Å, 0 to 3 Na at 2.58–2.91 Å
Volume 986.9 Å³ per formula unit, formation energy -88.30 eV per formula unit

* * *

Crystal structures (±0.7 kcal/mol per atom)

### MgSm2Ti2Cl2O6
Space group C2/m (No. 12), 26 atoms in the conventional cell
Cell: a = 11.006 Å, b = 3.814 Å, c = 9.551 Å, β = 105.84 °
Sm ×4 at 0.2622 0.5000 0.7745; neighbours 4 O at 2.15–2.29 Å, 3 Cl at 2.91–3.02 Å
Mg ×2 at 0.5000 0.0000 0.0000; neighbours 2 O at 1.98 Å, 4 Cl at 2.56 Å
Ti ×4 at 0.3895 0.0000 0.5668; neighbours 6 O at 1.97–2.46 Å
Cl ×4 at 0.1175 0.0000 0.9142; neighbours 2 Mg at 2.56 Å, 3 Sm at 2.91–3.02 Å
O ×4 at 0.3343 0.5000 0.5713; neighbours 3 Ti at 2.01–2.46 Å, 1 Sm at 2.29 Å
O ×4 at 0.3747 0.0000 0.8061; neighbours 1 Mg at 1.98 Å, 2 Sm at 2.25 Å, 1 Ti at 2.34 Å
O ×4 at 0.0752 0.5000 0.6277; neighbours 2 Ti at 1.97–2.00 Å, 1 Sm at 2.15 Å
Volume 192.8 Å³ per formula unit, formation energy -920 kcal/mol

### MgTb2W2Cl2O8
Space group C2 (No. 5), 30 atoms in the conventional cell
Cell: a = 10.642 Å, b = 7.059 Å, c = 6.899 Å, β = 110.31 °
Tb ×4 at 0.7645 0.0047 0.8893; neighbours 6 O at 2.27–2.52 Å, 2 Cl at 2.88–2.97 Å
Mg ×2 at 0.5000 0.8104 0.5000; neighbours 4 O at 2.09–2.15 Å, 2 Cl at 2.52 Å
W ×4 at 0.6426 0.9959 0.2696; neighbours 4 O at 1.82–1.84 Å
Cl ×4 at 0.5018 0.5519 0.2483; neighbours 1 Mg at 2.52 Å, 2 Tb at 2.88–2.97 Å
O ×4 at 0.6910 0.9148 0.5398; neighbours 1 W at 1.84 Å, 1 Mg at 2.09 Å, 1 Tb at 2.35 Å
O ×4 at 0.5353 0.9972 0.7600; neighbours 1 W at 1.83 Å, 1 Mg at 2.15 Å, 1 Tb at 2.29 Å
O ×4 at 0.2743 0.8224 0.8442; neighbours 1 W at 1.84 Å, 2 Tb at 2.27–2.39 Å
O ×4 at 0.3231 0.1933 0.8749; neighbours 1 W at 1.82 Å, 2 Tb at 2.30–2.52 Å
Volume 243.0 Å³ per formula unit, formation energy -901 kcal/mol

### MgTeCl6O6
Space group P-1 (No. 2), 14 atoms in the conventional cell
Cell: a = 6.365 Å, b = 6.836 Å, c = 7.787 Å, α = 108.47 °, β = 111.32 °, γ = 100.70 °
Mg ×1 at 0.5000 0.0000 0.0000; neighbours 4 O at 1.98–2.13 Å, 2 Cl at 2.61 Å
Te ×1 at 0.0000 0.0000 0.0000; neighbours 4 O at 1.83–2.00 Å, 2 Cl at 2.42 Å
Cl ×2 at 0.6976 0.0555 0.4682; neighbours 1 O at 1.55 Å
Cl ×2 at 0.2020 0.3894 0.4375; neighbours 1 O at 1.69 Å
Cl ×2 at 0.2719 0.2775 0.9770; neighbours 1 Te at 2.42 Å, 1 Mg at 2.61 Å
O ×2 at 0.7959 0.1555 0.0010; neighbours 1 Te at 1.83 Å, 1 Mg at 1.98 Å
O ×2 at 0.1949 0.1389 0.3015; neighbours 1 Cl at 1.69 Å, 1 Te at 2.00 Å
O ×2 at 0.3347 0.8295 0.6779; neighbours 1 Cl at 1.55 Å, 1 Mg at 2.13 Å
Volume 281.5 Å³ per formula unit, formation energy -173 kcal/mol

### MgTeCl6O6
Space group P-1 (No. 2), 14 atoms in the conventional cell
Cell: a = 6.370 Å, b = 6.591 Å, c = 7.897 Å, α = 72.31 °, β = 67.41 °, γ = 69.54 °
Mg ×1 at 0.5000 0.0000 0.0000; neighbours 4 O at 1.98–2.14 Å, 2 Cl at 2.59 Å
Te ×1 at 0.0000 0.0000 0.0000; neighbours 4 O at 1.83–1.99 Å, 2 Cl at 2.40 Å
Cl ×2 at 0.7100 0.9309 0.5694; neighbours 1 O at 1.56 Å
Cl ×2 at 0.1874 0.5959 0.7990; neighbours 1 O at 1.69 Å
Cl ×2 at 0.2438 0.7239 0.1742; neighbours 1 Te at 2.40 Å, 1 Mg at 2.59 Å
O ×2 at 0.7782 0.8437 0.0890; neighbours 1 Te at 1.83 Å, 1 Mg at 1.98 Å
O ×2 at 0.1810 0.8613 0.7759; neighbours 1 Cl at 1.69 Å, 1 Te at 1.99 Å
O ×2 at 0.3439 0.1836 0.2198; neighbours 1 Cl at 1.56 Å, 1 Mg at 2.14 Å
Volume 281.2 Å³ per formula unit, formation energy -176 kcal/mol

### MgTeCl6O6
Space group P1 (No. 1), 14 atoms in the conventional cell
Cell: a = 6.538 Å, b = 7.499 Å, c = 7.514 Å, α = 62.85 °, β = 83.09 °, γ = 87.17 °
Mg ×1 at 0.7324 0.2900 0.3483; neighbours 3 Cl at 2.26–2.29 Å, 1 O at 2.26 Å
Te ×1 at 0.0212 0.9735 0.0183; neighbours 6 Cl at 2.32–2.87 Å
Cl ×1 at 0.2951 0.8924 0.8390; neighbours 1 Te at 2.33 Å
Cl ×1 at 0.1688 0.8243 0.3178; neighbours 1 Te at 2.32 Å
Cl ×1 at 0.8294 0.6020 0.1045; neighbours 1 Mg at 2.28 Å, 1 Te at 2.87 Å
Cl ×1 at 0.6796 0.0672 0.2275; neighbours 1 Mg at 2.29 Å, 1 Te at 2.82 Å
Cl ×1 at 0.7988 0.1615 0.6718; neighbours 1 Mg at 2.26 Å, 1 Te at 2.87 Å
Cl ×1 at 0.1592 0.2875 0.9260; neighbours 1 Te at 2.33 Å
O ×1 at 0.6822 0.7059 0.6599; neighbours 2 O at 1.44 Å
O ×1 at 0.5916 0.5156 0.8025; neighbours 2 O at 1.44 Å
O ×1 at 0.5379 0.6112 0.5990; neighbours 2 O at 1.44 Å
O ×1 at 0.2676 0.2501 0.3736; neighbours 2 O at 1.44 Å
O ×1 at 0.3327 0.4413 0.2085; neighbours 2 O at 1.44 Å
O ×1 at 0.4035 0.3776 0.4033; neighbours 2 O at 1.44 Å, 1 Mg at 2.26 Å
Volume 325.4 Å³ per formula unit, formation energy -89 kcal/mol

### MgVCl2O
Space group Immm (No. 71), 10 atoms in the conventional cell
Cell: a = 3.879 Å, b = 4.211 Å, c = 11.008 Å
Mg ×2 at 0.0000 0.5000 0.5000; neighbours 2 O at 1.94 Å, 4 Cl at 2.65 Å
V ×2 at 0.5000 0.0000 0.5000; neighbours 2 O at 2.11 Å, 4 Cl at 2.52 Å
Cl ×4 at 0.0000 0.0000 0.3543; neighbours 2 V at 2.52 Å, 2 Mg at 2.65 Å
O ×2 at 0.5000 0.5000 0.5000; neighbours 2 Mg at 1.94 Å, 2 V at 2.11 Å
Volume 89.9 Å³ per formula unit, formation energy -226 kcal/mol